# Relaxed crystal structures (computed, ±1.2 kcal/mol per atom)

### LiBi2O4
Space group P2_1 (No. 4), 28 atoms in the conventional cell
Cell: a = 5.312 Å, b = 11.583 Å, c = 6.216 Å, β = 91.35 °
Li ×2; neighbours 4 O at 1.90–2.04 Å
Li ×2; neighbours 4 O at 1.97–2.06 Å
Bi ×2; neighbours 6 O at 2.17–2.69 Å
Bi ×2; neighbours 5 O at 2.08–2.76 Å
Bi ×2; neighbours 6 O at 2.12–2.71 Å
Bi ×2; neighbours 6 O at 2.06–2.17 Å
O ×2; neighbours 2 Li at 1.97 Å, 3 Bi at 2.10–2.69 Å
O ×2; neighbours 1 Li at 2.02 Å, 3 Bi at 2.12–2.69 Å
O ×2; neighbours 3 Bi at 2.17–2.36 Å
O ×2; neighbours 1 Li at 2.04 Å, 3 Bi at 2.06–2.69 Å
O ×2; neighbours 1 Li at 2.06 Å, 3 Bi at 2.14–2.47 Å
O ×2; neighbours 2 Li at 1.97–2.04 Å, 2 Bi at 2.14–2.28 Å
O ×2; neighbours 3 Bi at 2.07–2.76 Å
O ×2; neighbours 1 Li at 1.90 Å, 3 Bi at 2.08–2.71 Å
Volume 95.6 Å³ per formula unit, formation energy -213 kcal/mol

---

### CrH10C2N2O8
Space group P-1 (No. 2), 92 atoms in the conventional cell
Cell: a = 7.379 Å, b = 7.987 Å, c = 16.849 Å, α = 84.55 °, β = 87.86 °, γ = 71.25 °
Cr ×2; neighbours 5 O at 2.00–2.29 Å, 1 Cr at 2.45 Å
Cr ×2; neighbours 5 O at 1.99–2.26 Å, 1 Cr at 2.40 Å
H ×2; neighbours 1 O at 1.00 Å
H ×2; neighbours 1 O at 1.00 Å
H ×2; neighbours 1 O at 0.99 Å
H ×2; neighbours 1 O at 0.98 Å
H ×2; neighbours 1 O at 0.97 Å
H ×2; neighbours 1 O at 0.97 Å
H ×2; neighbours 1 N at 1.01 Å
H ×2; neighbours 1 N at 1.02 Å
H ×2; neighbours 1 N at 1.02 Å
H ×2; neighbours 1 N at 1.02 Å
H ×2; neighbours 1 N at 1.02 Å
H ×2; neighbours 1 N at 1.03 Å
H ×2
H ×2
H ×2
H ×2
H ×2; neighbours 1 O at 1.03 Å
H ×2; neighbours 1 O at 0.99 Å
H ×2; neighbours 1 O at 1.03 Å
H ×2; neighbours 1 O at 0.99 Å
C ×2; neighbours 3 O at 1.25–1.31 Å
C ×2; neighbours 3 O at 1.23–1.37 Å
C ×2; neighbours 3 O at 1.21–1.38 Å
C ×2; neighbours 3 O at 1.21–1.39 Å
N ×2; neighbours 2 H at 1.02 Å, 1 N at 1.40 Å
N ×2; neighbours 2 H at 1.02 Å, 1 N at 1.43 Å
N ×2; neighbours 1 H at 1.02 Å, 1 N at 1.43 Å, 1 O at 1.44 Å
N ×2; neighbours 1 H at 1.01 Å, 1 N at 1.40 Å, 1 O at 1.45 Å
O ×2; neighbours 1 C at 1.28 Å, 1 Cr at 2.03 Å
O ×2; neighbours 1 H at 1.03 Å, 1 C at 1.37 Å, 1 Cr at 2.06 Å
O ×2; neighbours 1 C at 1.25 Å, 1 Cr at 2.00 Å
O ×2; neighbours 1 C at 1.26 Å, 1 Cr at 1.99 Å
O ×2; neighbours 1 H at 0.99 Å, 1 C at 1.31 Å
O ×2; neighbours 1 C at 1.23 Å
O ×2; neighbours 1 C at 1.28 Å, 1 Cr at 2.00 Å
O ×2; neighbours 1 C at 1.28 Å, 1 Cr at 1.99 Å
O ×2; neighbours 1 H at 1.00 Å, 1 C at 1.38 Å, 1 Cr at 2.07 Å
O ×2; neighbours 1 H at 1.00 Å, 1 C at 1.39 Å, 1 Cr at 2.05 Å
O ×2; neighbours 1 C at 1.21 Å
O ×2; neighbours 1 C at 1.21 Å
O ×2; neighbours 2 H at 0.99 Å, 1 Cr at 2.29 Å
O ×2; neighbours 2 H at 0.98–1.03 Å, 1 Cr at 2.26 Å
O ×2; neighbours 1 H at 0.97 Å, 1 N at 1.44 Å
O ×2; neighbours 1 H at 0.97 Å, 1 N at 1.45 Å
Volume 234.0 Å³ per formula unit, formation energy -457 kcal/mol

---

### Na10Ca4La4Si3S9O48
Space group P1 (No. 1), 234 atoms in the conventional cell
Cell: a = 9.172 Å, b = 15.750 Å, c = 22.561 Å, α = 89.37 °, β = 90.00 °, γ = 89.20 °
Na: neighbours 5 to 9 O at 2.15–3.05 Å
Ca: neighbours 6 to 8 O at 2.15–3.09 Å
La: neighbours 7 to 9 O at 2.17–3.05 Å
Si: neighbours 4 O at 1.60–1.68 Å
S: neighbours 4 O at 1.45–1.50 Å
O: neighbours 0 to 1 S at 1.45–1.50 Å, 0 to 3 Na at 2.15–3.05 Å, 0 to 1 Ca at 2.15–3.09 Å, 0 to 1 La at 2.17–3.05 Å, 0 to 1 Si at 1.60–1.68 Å
Volume 1086.1 Å³ per formula unit, formation energy -4522 kcal/mol

---

### LiTi4O8
Space group P1 (No. 1), 39 atoms in the conventional cell
Cell: a = 5.713 Å, b = 7.168 Å, c = 10.093 Å, α = 78.54 °, β = 88.29 °, γ = 86.10 °
Li ×1; neighbours 4 O at 1.82–2.07 Å
Li ×1; neighbours 4 O at 1.82–2.04 Å
Li ×1; neighbours 4 O at 1.81–2.02 Å
Ti ×1; neighbours 6 O at 1.92–2.03 Å, 1 Ti at 2.84 Å
Ti ×1; neighbours 6 O at 1.99–2.04 Å, 1 Ti at 2.84 Å
Ti ×1; neighbours 6 O at 1.94–2.11 Å, 1 Ti at 2.83 Å
Ti ×1; neighbours 6 O at 1.91–2.09 Å, 1 Ti at 2.83 Å
Ti ×1; neighbours 6 O at 1.84–2.07 Å
Ti ×1; neighbours 6 O at 1.87–2.04 Å, 1 Ti at 2.84 Å
Ti ×1; neighbours 6 O at 1.91–2.09 Å, 1 Ti at 2.84 Å
Ti ×1; neighbours 6 O at 1.91–2.02 Å
Ti ×1; neighbours 6 O at 1.85–2.04 Å
Ti ×1; neighbours 6 O at 1.90–2.04 Å
Ti ×1; neighbours 6 O at 1.86–2.10 Å
Ti ×1; neighbours 6 O at 1.88–2.05 Å
O ×1; neighbours 3 Ti at 1.84–2.04 Å
O ×1; neighbours 3 Ti at 1.91–2.01 Å
O ×1; neighbours 3 Ti at 1.91–2.00 Å
O ×1; neighbours 3 Ti at 1.91–2.03 Å
O ×1; neighbours 3 Ti at 1.92–1.98 Å
O ×1; neighbours 3 Ti at 1.87–2.00 Å
O ×1; neighbours 3 Ti at 1.94–2.00 Å
O ×1; neighbours 3 Ti at 1.92–2.03 Å, 1 Li at 2.07 Å
O ×1; neighbours 1 Li at 1.82 Å, 3 Ti at 1.95–2.04 Å
O ×1; neighbours 1 Li at 1.96 Å, 3 Ti at 1.97–2.04 Å
O ×1; neighbours 3 Ti at 1.97–2.06 Å, 1 Li at 1.97 Å
O ×1; neighbours 2 Li at 1.97 Å, 3 Ti at 1.97–2.10 Å
O ×1; neighbours 1 Li at 1.82 Å, 3 Ti at 1.92–2.07 Å
O ×1; neighbours 1 Li at 1.81 Å, 3 Ti at 1.93–2.04 Å
O ×1; neighbours 3 Ti at 1.89–2.09 Å, 1 Li at 1.95 Å
O ×1; neighbours 3 Ti at 1.97–2.02 Å, 1 Li at 1.99 Å
O ×1; neighbours 3 Ti at 1.91–1.99 Å
O ×1; neighbours 3 Ti at 1.90–2.11 Å, 1 Li at 2.04 Å
O ×1; neighbours 3 Ti at 1.92–2.09 Å, 1 Li at 2.02 Å
O ×1; neighbours 3 Ti at 1.88–2.00 Å
O ×1; neighbours 3 Ti at 1.86–2.03 Å
O ×1; neighbours 3 Ti at 1.93–2.03 Å
O ×1; neighbours 3 Ti at 1.85–2.03 Å
O ×1; neighbours 3 Ti at 1.92–2.01 Å
Volume 134.7 Å³ per formula unit, formation energy -946 kcal/mol